# Crystal structures (computed, ±0.05 eV per atom)

PrIr2B2
Space group Fddd (No. 70), 40 atoms in the conventional cell, origin choice 2
Cell: a = 6.020 Å, b = 9.342 Å, c = 10.540 Å
Pr ×8 at 0.8750 0.8750 0.3750
B ×16 at 0.3750 0.5549 0.8750
Ir ×16 at 0.3750 0.8750 0.2453
Volume 74.1 Å³ per formula unit, formation energy -3.56 eV per formula unit

Sc2IrB6
Space group Pbam (No. 55), 36 atoms in the conventional cell
Cell: a = 8.888 Å, b = 11.180 Å, c = 3.441 Å
Sc ×4 at 0.3177 0.9143 0.5000
Sc ×4 at 0.4444 0.6255 0.5000
B ×4 at 0.1025 0.9721 0.0000
B ×4 at 0.1307 0.8189 0.0000
B ×4 at 0.0540 0.5636 0.0000
B ×4 at 0.4790 0.7865 0.0000
B ×4 at 0.2522 0.5772 0.0000
B ×4 at 0.2951 0.7371 0.0000
Ir ×4 at 0.1394 0.6797 0.5000
Volume 85.5 Å³ per formula unit, formation energy -6.76 eV per formula unit

SmIr3B2
Space group P6/mmm (No. 191), 6 atoms in the conventional cell
Cell: a = 5.482 Å, c = 3.077 Å
Sm ×1 at 0.0000 0.0000 0.5000
B ×2 at 0.3333 0.6667 0.5000
Ir ×3 at 0.0000 0.5000 0.0000
Volume 80.1 Å³ per formula unit, formation energy -3.92 eV per formula unit

SmIr2B2
Space group I4_1/amd (No. 141), 40 atoms in the conventional cell, origin choice 2
Cell: a = 6.433 Å, c = 13.861 Å
Sm ×8 at 0.0000 0.5000 0.5000
B ×16 at 0.6423 0.7500 0.4833
Ir ×16 at 0.5000 0.0384 0.4059
Volume 71.7 Å³ per formula unit, formation energy -1.75 eV per formula unit